## Crystal structures of MgAl2 (computed, ±1.9 kJ/mol)

A) I4_1/amd, 54.3 Å³ per formula unit, energy above the lowest 7.0 kJ/mol; a = 4.176 Å, c = 24.908 Å; origin choice 2
   Mg (0.500, 0.250, 0.707): 10 Al at 2.91–2.98 Å, 2 Mg at 2.99 Å
   Al (0.500, 0.250, 0.874): 4 Mg at 2.91–2.93 Å, 8 Al at 2.92–2.95 Å
   Al (0.000, 0.750, 0.542): 6 Al at 2.92–2.97 Å, 6 Mg at 2.95–2.98 Å
B) P6/mmm, 55.5 Å³ per formula unit, energy above the lowest 9.4 kJ/mol; a = 4.647 Å, c = 2.967 Å
   Mg (0.000, 0.000, 0.500): 2 Mg at 2.97 Å, 12 Al at 3.07 Å
   Al (0.667, 0.333, 0.000): 5 Al at 2.68–2.97 Å, 6 Mg at 3.07 Å
C) P6_3/mmc, 55.7 Å³ per formula unit, energy above the lowest 0.0 kJ/mol; a = 5.426 Å, c = 8.735 Å
   Mg (0.333, 0.667, 0.065): 12 Al at 3.15–3.18 Å, 4 Mg at 3.23–3.33 Å
   Al (0.000, 0.000, 0.000): 6 Al at 2.71 Å, 6 Mg at 3.18 Å
   Al (0.171, 0.341, 0.750): 6 Al at 2.65–2.78 Å, 6 Mg at 3.15 Å
D) P-3m1, 54.7 Å³ per formula unit, energy above the lowest 13.9 kJ/mol; a = 2.979 Å, c = 7.117 Å
   Mg (0.000, 0.000, 0.000): 6 Mg at 2.98 Å, 6 Al at 2.98 Å
   Al (0.333, 0.667, 0.657): 9 Al at 2.82–2.98 Å, 3 Mg at 2.98 Å

---

## Crystal structures of MgAl2O4 (±1.1 kcal/mol)

a) P3m1, 65.3 Å³ per formula unit, energy above the lowest 2.2 kcal/mol
   Mg: 4 to 6 O at 1.90–2.07 Å
   Al: 4 to 6 O at 1.81–2.04 Å
   O: 2 to 4 Al at 1.81–2.04 Å, 0 to 2 Mg at 1.90–2.07 Å
b) P3m1, 65.2 Å³ per formula unit, energy above the lowest 4.2 kcal/mol
   Mg: 4 to 6 O at 1.90–2.06 Å
   Al: 4 to 6 O at 1.80–2.03 Å
   O: 2 to 4 Al at 1.80–2.03 Å, 0 to 2 Mg at 1.90–2.06 Å
c) R3m, 65.2 Å³ per formula unit, energy above the lowest 2.6 kcal/mol
   Mg: 4 to 6 O at 1.90–2.07 Å
   Al: 4 to 6 O at 1.80–2.04 Å
   O: 2 to 4 Al at 1.80–2.04 Å, 0 to 2 Mg at 1.90–2.07 Å
d) Imma, 64.2 Å³ per formula unit, energy above the lowest 6.6 kcal/mol
   Mg: 6 O at 2.00–2.03 Å
   Al: 4 to 6 O at 1.77–1.95 Å
   O: 2 to 3 Al at 1.77–1.95 Å, 1 to 2 Mg at 2.00–2.03 Å
e) R3m, 65.1 Å³ per formula unit, energy above the lowest 5.2 kcal/mol
   Mg: 4 to 6 O at 1.90–2.06 Å
   Al: 4 to 6 O at 1.80–2.03 Å
   O: 2 to 4 Al at 1.80–2.03 Å, 0 to 2 Mg at 1.90–2.06 Å
f) Fd-3m, 65.4 Å³ per formula unit, energy above the lowest 0.0 kcal/mol
   Mg: 4 O at 1.93 Å
   Al: 6 O at 1.91 Å
   O: 3 Al at 1.91 Å, 1 Mg at 1.93 Å
g) Cm, 65.2 Å³ per formula unit, energy above the lowest 4.2 kcal/mol
   Mg: 4 to 6 O at 1.90–2.07 Å
   Al: 4 to 6 O at 1.78–2.03 Å
   O: 2 to 4 Al at 1.78–2.03 Å, 0 to 2 Mg at 1.90–2.07 Å
h) R3m, 65.0 Å³ per formula unit, energy above the lowest 8.0 kcal/mol
   Mg: 4 to 6 O at 1.90–2.04 Å
   Al: 4 to 6 O at 1.81–2.00 Å
   O: 2 to 4 Al at 1.81–2.00 Å, 0 to 2 Mg at 1.90–2.04 Å